# Relaxed crystal structures (calculated, ±3 kJ/mol per atom)

### TiCr2Te4
Space group Cm (No. 8), 14 atoms in the conventional cell
Cell: a = 14.190 Å, b = 3.859 Å, c = 6.821 Å, β = 116.90 °
Ti ×2 at 0.7538 0.0000 0.7900; neighbours 6 Te at 2.70–2.89 Å, 3 Cr at 3.22–3.53 Å, 2 Ti at 3.86 Å
Cr ×2 at 0.5011 0.0000 0.5013; neighbours 6 Te at 2.75–2.79 Å, 1 Ti at 3.22 Å, 1 Cr at 3.26 Å
Cr ×2 at 0.7450 0.5000 0.2143; neighbours 6 Te at 2.72–2.81 Å, 1 Cr at 3.26 Å, 2 Ti at 3.53 Å
Te ×2 at 0.8655 0.0000 0.5255; neighbours 4 Cr at 2.78–2.81 Å, 1 Ti at 2.89 Å
Te ×2 at 0.6120 0.0000 0.9529; neighbours 1 Ti at 2.70 Å, 3 Cr at 2.72–2.75 Å
Te ×2 at 0.8884 0.5000 0.0495; neighbours 2 Ti at 2.73 Å, 2 Cr at 2.73–2.76 Å
Te ×2 at 0.6346 0.5000 0.4665; neighbours 3 Cr at 2.79 Å, 2 Ti at 2.84 Å
Volume 166.5 Å³ per formula unit, formation energy -337 kJ/mol

### SrNiNdO4
Space group I4mm (No. 107), 14 atoms in the conventional cell
Cell: a = 3.779 Å, c = 12.139 Å
Sr ×2 at 0.5000 0.5000 0.8592; neighbours 9 O at 2.40–2.70 Å
Nd ×2 at 0.0000 0.0000 0.6383; neighbours 9 O at 2.30–2.69 Å
Ni ×2 at 0.0000 0.0000 0.9971; neighbours 6 O at 1.89–2.05 Å
O ×2 at 0.5000 0.5000 0.6612; neighbours 1 Ni at 1.99 Å, 1 Sr at 2.40 Å, 4 Nd at 2.69 Å
O ×2 at 0.0000 0.0000 0.8282; neighbours 1 Ni at 2.05 Å, 1 Nd at 2.30 Å, 4 Sr at 2.70 Å
O ×4 at 0.0000 0.5000 0.5081; neighbours 2 Ni at 1.89 Å, 2 Nd at 2.46 Å, 2 Sr at 2.61 Å
Volume 86.7 Å³ per formula unit, formation energy -1809 kJ/mol